Mo5Ge3 polymorphs (computed, machine-learned potential, ±1.2 kcal/mol)

A) P6_3/mcm, 121.2 Å³ per formula unit, energy above the lowest 18.2 kcal/mol; a = 7.397 Å, c = 5.115 Å
   Ge (0.394, 0.394, 0.750): 9 Mo at 2.54–2.82 Å
   Mo (0.667, 0.333, 0.000): 8 Mo at 2.56–3.18 Å, 6 Ge at 2.61 Å
   Mo (0.768, 0.768, 0.750): 5 Ge at 2.54–2.82 Å, 10 Mo at 2.98–3.18 Å
B) I4/mcm, 119.6 Å³ per formula unit, energy above the lowest 0.0 kcal/mol; a = 9.809 Å, c = 4.970 Å
   Ge (0.000, 0.000, 0.250): 2 Ge at 2.49 Å, 8 Mo at 2.67 Å
   Ge (0.668, 0.168, 0.000): 10 Mo at 2.58–2.83 Å
   Mo (0.771, 0.077, 0.500): 6 Ge at 2.58–2.83 Å, 9 Mo at 2.70–3.35 Å
   Mo (0.500, 0.000, 0.750): 10 Mo at 2.49–3.03 Å, 4 Ge at 2.64 Å